Crystal structures (computed, machine-learned potential, ±1.2 kcal/mol per atom)

### NbMoSi4
Space group P2 (No. 3), 18 atoms in the conventional cell
Cell: a = 4.681 Å, b = 13.058 Å, c = 4.696 Å, β = 119.69 °
Nb ×1 at 0.0000 0.2496 0.0000
Nb ×1 at 0.5000 0.5841 0.0000
Nb ×1 at 0.5000 0.0830 0.0000
Si ×2 at 0.8409 0.9156 0.1752
Si ×2 at 0.8379 0.4169 0.1777
Si ×2 at 0.3233 0.7508 0.6591
Si ×2 at 0.3208 0.2512 0.6582
Si ×2 at 0.8392 0.5836 0.6627
Si ×2 at 0.8365 0.0818 0.6569
Mo ×1 at 0.5000 0.9156 0.5000
Mo ×1 at 0.5000 0.4172 0.5000
Mo ×1 at 0.0000 0.7506 0.0000
Volume 83.1 Å³ per formula unit, formation energy -67 kcal/mol

---

### Nb3Mo3SiSn
Space group R3 (No. 146), 24 atoms in the conventional cell
Cell: a = 7.175 Å, c = 8.795 Å
Nb ×9 at 0.4137 0.3292 0.5852
Si ×3 at 0.0000 0.0000 0.4997
Sn ×3 at 0.0000 0.0000 0.9991
Mo ×9 at 0.2507 0.0025 0.7485
Volume 130.7 Å³ per formula unit, formation energy -52 kcal/mol

---

### Ta2NbMo
Space group Fm-3m (No. 225), 16 atoms in the conventional cell
Cell: a = 6.500 Å
Ta ×8 at 0.7500 0.7500 0.7500
Nb ×4 at 0.0000 0.0000 0.5000
Mo ×4 at 0.0000 0.0000 0.0000
Volume 68.6 Å³ per formula unit, formation energy -7 kcal/mol

---

Crystal structures (±0.05 eV/atom)

TaNbMo2
Space group Imm2 (No. 44), 8 atoms in the conventional cell
Cell: a = 3.204 Å, b = 4.499 Å, c = 9.193 Å
Ta ×2 at 0.5000 0.5000 0.1297; neighbours 8 Mo at 2.76–3.21 Å, 4 Nb at 2.88–3.15 Å, 2 Ta at 3.20 Å
Nb ×2 at 0.5000 0.0000 0.3694; neighbours 8 Mo at 2.76–3.22 Å, 4 Ta at 2.88–3.15 Å, 2 Nb at 3.20 Å
Mo ×2 at 0.0000 0.5000 0.3806; neighbours 6 Mo at 2.73–3.28 Å, 4 Nb at 2.76 Å, 4 Ta at 2.81–3.21 Å
Mo ×2 at 0.0000 0.0000 0.1205; neighbours 6 Mo at 2.73–3.28 Å, 4 Ta at 2.76 Å, 4 Nb at 2.79–3.22 Å
Volume 66.3 Å³ per formula unit, formation energy -0.144 eV/atom

NbMoTc2
Space group P4/mmm (No. 123), 4 atoms in the conventional cell
Cell: a = 4.430 Å, c = 3.131 Å
Nb ×1 at 0.5000 0.5000 0.5000; neighbours 8 Tc at 2.71 Å, 2 Nb at 3.13 Å, 4 Mo at 3.13 Å
Tc ×2 at 0.0000 0.5000 0.0000; neighbours 4 Nb at 2.71 Å, 4 Mo at 2.71 Å, 6 Tc at 3.13 Å
Mo ×1 at 0.0000 0.0000 0.5000; neighbours 8 Tc at 2.71 Å, 2 Mo at 3.13 Å, 4 Nb at 3.13 Å
Volume 61.4 Å³ per formula unit, formation energy -0.167 eV/atom
Same arrangement of atoms: ScTiCo2, CaHfRh2, CrW2Re, TaTc2Sn

Nb2MoTc
Space group F-43m (No. 216), 16 atoms in the conventional cell
Cell: a = 6.368 Å
Nb ×4 at 0.5000 0.0000 0.5000; neighbours 4 Nb at 2.76 Å, 4 Mo at 2.76 Å, 6 Tc at 3.18 Å
Nb ×4 at 0.7500 0.7500 0.7500; neighbours 4 Tc at 2.76 Å, 4 Nb at 2.76 Å, 6 Mo at 3.18 Å
Tc ×4 at 0.5000 0.5000 0.5000; neighbours 10 Nb at 2.76–3.18 Å, 4 Mo at 2.76 Å
Mo ×4 at 0.2500 0.7500 0.7500; neighbours 10 Nb at 2.76–3.18 Å, 4 Tc at 2.76 Å
Volume 64.6 Å³ per formula unit, formation energy -0.166 eV/atom
Same arrangement of atoms: Li2AuTl, Li2IrIn, Mn2CuGe, Nb2VW

TiNb2Mo
Space group Pmmm (No. 47), 4 atoms in the conventional cell
Cell: a = 3.229 Å, b = 4.509 Å, c = 4.627 Å
Ti ×1 at 0.5000 0.5000 0.5000; neighbours 4 Mo at 2.77 Å, 8 Nb at 2.82–3.23 Å, 2 Ti at 3.23 Å
Nb ×1 at 0.0000 0.5000 0.0000; neighbours 6 Nb at 2.77–3.23 Å, 4 Ti at 2.82 Å, 4 Mo at 3.23 Å
Nb ×1 at 0.5000 0.0000 0.0000; neighbours 6 Nb at 2.77–3.23 Å, 4 Mo at 2.82 Å, 4 Ti at 3.23 Å
Mo ×1 at 0.0000 0.0000 0.5000; neighbours 4 Ti at 2.77 Å, 8 Nb at 2.82–3.23 Å, 2 Mo at 3.23 Å
Volume 67.4 Å³ per formula unit, formation energy 0.014 eV/atom

Nb2VMo
Space group Imm2 (No. 44), 8 atoms in the conventional cell
Cell: a = 3.179 Å, b = 4.510 Å, c = 9.040 Å
Nb ×2 at 0.5000 0.5000 0.2580; neighbours 4 Mo at 2.73–3.22 Å, 4 V at 2.76 Å, 6 Nb at 2.84–3.18 Å
Nb ×2 at 0.0000 0.5000 0.9980; neighbours 4 Mo at 2.76 Å, 4 V at 2.82–3.14 Å, 6 Nb at 2.84–3.18 Å
V ×2 at 0.0000 0.0000 0.2403; neighbours 4 Mo at 2.66–3.28 Å, 8 Nb at 2.76–3.14 Å, 2 V at 3.18 Å
Mo ×2 at 0.5000 0.0000 0.0037; neighbours 4 V at 2.66–3.28 Å, 8 Nb at 2.73–3.22 Å, 2 Mo at 3.18 Å
Volume 64.8 Å³ per formula unit, formation energy -0.047 eV/atom

NbVMo2
Space group Fm-3m (No. 225), 16 atoms in the conventional cell
Cell: a = 6.279 Å
Nb ×4 at 0.0000 0.0000 0.0000; neighbours 8 Mo at 2.72 Å, 6 V at 3.14 Å
V ×4 at 0.0000 0.5000 0.0000; neighbours 8 Mo at 2.72 Å, 6 Nb at 3.14 Å
Mo ×8 at 0.7500 0.7500 0.2500; neighbours 4 Nb at 2.72 Å, 4 V at 2.72 Å, 6 Mo at 3.14 Å
Volume 61.9 Å³ per formula unit, formation energy -0.096 eV/atom
Same arrangement of atoms: Hf2ReZn, NbFeRu2, YbPd2Sb, Li2PtGe